# Relaxed crystal structures (computed, machine-learned potential, ±0.7 kcal/mol per atom)

### WSe6ICl6
Space group P-1 (No. 2), 14 atoms in the conventional cell
Cell: a = 6.587 Å, b = 7.325 Å, c = 7.955 Å, α = 92.70 °, β = 97.57 °, γ = 95.37 °
W ×1 at 0.5000 0.5000 0.5000; neighbours 6 Cl at 2.32 Å
Se ×2 at 0.9373 0.9849 0.7275; neighbours 2 Se at 2.30–2.39 Å
Se ×2 at 0.9726 0.7416 0.1153; neighbours 2 Se at 2.30–2.38 Å
Se ×2 at 0.8515 0.2211 0.1261; neighbours 2 Se at 2.38 Å, 1 I at 2.74 Å
I ×1 at 0.5000 0.0000 0.0000; neighbours 2 Se at 2.74 Å
Cl ×2 at 0.3736 0.7848 0.5164; neighbours 1 W at 2.32 Å
Cl ×2 at 0.4204 0.4839 0.2054; neighbours 1 W at 2.33 Å
Cl ×2 at 0.8239 0.6426 0.4746; neighbours 1 W at 2.32 Å
Volume 378.2 Å³ per formula unit, formation energy −149 kcal/mol

### SrICl
Space group Pnma (No. 62), 12 atoms in the conventional cell
Cell: a = 8.181 Å, b = 4.704 Å, c = 9.372 Å
Sr ×4 at 0.7158 0.7500 0.3792; neighbours 4 Cl at 2.99–3.16 Å, 5 I at 3.44–3.49 Å
I ×4 at 0.4742 0.7500 0.8307; neighbours 5 Sr at 3.44–3.49 Å
Cl ×4 at 0.8561 0.7500 0.0652; neighbours 4 Sr at 2.99–3.16 Å
Volume 90.2 Å³ per formula unit, formation energy −170 kcal/mol

### TaI2Cl2
Space group Immm (No. 71), 20 atoms in the conventional cell
Cell: a = 7.473 Å, b = 8.108 Å, c = 9.770 Å
Ta ×4 at 0.7096 0.5000 0.5000; neighbours 2 Cl at 2.31 Å, 4 I at 2.75–2.88 Å
I ×4 at 0.0000 0.5000 0.6941; neighbours 2 Ta at 2.88 Å
I ×4 at 0.0000 0.0000 0.2307; neighbours 2 Ta at 2.75 Å
Cl ×8 at 0.2297 0.7155 0.0000; neighbours 1 Ta at 2.31 Å
Volume 148.0 Å³ per formula unit, formation energy −120 kcal/mol

### In5Cl9
Space group R-3c (No. 167), 84 atoms in the conventional cell
Cell: a = 12.222 Å, c = 17.350 Å
In ×12 at 0.0000 0.0000 0.6473; neighbours 6 Cl at 2.41–2.62 Å
In ×18 at 0.9936 0.6603 0.0833; neighbours 2 Cl at 3.38 Å
Cl ×36 at 0.8272 0.8182 0.0864; neighbours 2 In at 2.41–3.38 Å
Cl ×18 at 0.0000 0.1577 0.7500; neighbours 2 In at 2.62 Å
Volume 374.1 Å³ per formula unit, formation energy −386 kcal/mol

### InCl3
Space group P6_3/mmc (No. 194), 8 atoms in the conventional cell
Cell: a = 8.926 Å, c = 3.380 Å
In ×2 at 0.6667 0.3333 0.2500; neighbours 6 Cl at 2.53 Å
Cl ×6 at 0.7888 0.2112 0.7500; neighbours 2 In at 2.53 Å
Volume 116.6 Å³ per formula unit

### InCl
Space group Cmcm (No. 63), 8 atoms in the conventional cell
Cell: a = 4.203 Å, b = 12.149 Å, c = 4.482 Å
In ×4 at 0.0000 0.6114 0.2500; neighbours 5 Cl at 2.81–3.12 Å
Cl ×4 at 0.5000 0.6574 0.7500; neighbours 5 In at 2.81–3.12 Å
Volume 57.2 Å³ per formula unit, formation energy −43 kcal/mol

* * *

# Relaxed crystal structures (±3 kJ/mol per atom)

### In2Cl3
Space group Pnma (No. 62), 160 atoms in the conventional cell
Cell: a = 12.394 Å, b = 25.030 Å, c = 14.336 Å
In ×8 at 0.7585 0.1625 0.5757; neighbours 8 Cl at 3.16–3.37 Å
In ×4 at 0.9054 0.7500 0.8681; neighbours 6 Cl at 2.47–2.57 Å
In ×8 at 0.0777 0.8381 0.1448; neighbours 6 Cl at 3.13–3.29 Å
In ×8 at 0.5746 0.4482 0.8839; neighbours 5 Cl at 3.19–3.41 Å
In ×8 at 0.0800 0.6574 0.6829; neighbours 7 Cl at 3.04–3.41 Å
In ×8 at 0.9129 0.9730 0.8620; neighbours 5 Cl at 3.10–3.41 Å
In ×8 at 0.7707 0.6577 0.6041; neighbours 6 Cl at 3.05–3.21 Å
In ×8 at 0.7517 0.0056 0.6114; neighbours 6 Cl at 2.46–2.54 Å
In ×4 at 0.5770 0.2500 0.8730; neighbours 6 Cl at 2.50–2.54 Å
Cl ×8 at 0.8951 0.8483 0.8589; neighbours 3 In at 2.47–3.41 Å
Cl ×4 at 0.8956 0.2500 0.1615; neighbours 5 In at 2.50–3.23 Å
Cl ×8 at 0.8690 0.6764 0.2650; neighbours 3 In at 2.50–3.16 Å
Cl ×4 at 0.2955 0.2500 0.0985; neighbours 5 In at 2.53–3.35 Å
Cl ×8 at 0.4153 0.9470 0.8716; neighbours 5 In at 2.52–3.41 Å
Cl ×8 at 0.3397 0.0706 0.7754; neighbours 5 In at 2.54–3.33 Å
Cl ×8 at 0.0893 0.4358 0.9073; neighbours 4 In at 2.50–3.29 Å
Cl ×8 at 0.3371 0.0418 0.2595; neighbours 3 In at 2.46–3.30 Å
Cl ×8 at 0.1807 0.5603 0.0081; neighbours 4 In at 2.54–3.41 Å
Cl ×8 at 0.1588 0.9453 0.5179; neighbours 3 In at 2.48–3.19 Å
Cl ×4 at 0.6089 0.7500 0.2007; neighbours 5 In at 2.53–3.27 Å
Cl ×4 at 0.0641 0.2500 0.9583; neighbours 5 In at 2.52–3.29 Å
Cl ×4 at 0.2583 0.2500 0.5498; neighbours 5 In at 2.50–3.29 Å
Cl ×4 at 0.6025 0.2500 0.1889; neighbours 5 In at 2.57–3.24 Å
Cl ×8 at 0.5201 0.1761 0.9839; neighbours 4 In at 2.54–3.37 Å
Volume 139.0 Å³ per formula unit, formation energy -548 kJ/mol

---

### K2NaInCl6
Space group Fm-3m (No. 225), 40 atoms in the conventional cell
Cell: a = 10.252 Å
K ×8 at 0.7500 0.7500 0.2500; neighbours 12 Cl at 3.63 Å
Na ×4 at 0.0000 0.0000 0.0000; neighbours 6 Cl at 2.64 Å
In ×4 at 0.5000 0.0000 0.0000; neighbours 6 Cl at 2.48 Å
Cl ×24 at 0.7420 0.0000 0.0000; neighbours 1 In at 2.48 Å, 1 Na at 2.64 Å, 4 K at 3.63 Å
Volume 269.4 Å³ per formula unit, formation energy -1820 kJ/mol

---

### Rb2KInCl6
Space group Fm-3m (No. 225), 40 atoms in the conventional cell
Cell: a = 10.743 Å
K ×4 at 0.0000 0.0000 0.5000; neighbours 6 Cl at 2.89 Å
Rb ×8 at 0.7500 0.7500 0.7500; neighbours 12 Cl at 3.80 Å
In ×4 at 0.5000 0.0000 0.5000; neighbours 6 Cl at 2.49 Å
Cl ×24 at 0.7313 0.0000 0.5000; neighbours 1 In at 2.49 Å, 1 K at 2.89 Å, 4 Rb at 3.80 Å
Volume 310.0 Å³ per formula unit, formation energy -1860 kJ/mol

---

### K2InSbCl6
Space group Fm-3m (No. 225), 40 atoms in the conventional cell
Cell: a = 11.000 Å
K ×8 at 0.2500 0.2500 0.2500; neighbours 12 Cl at 3.89 Å
In ×4 at 0.0000 0.0000 0.0000; neighbours 6 Cl at 2.87 Å
Sb ×4 at 0.0000 0.0000 0.5000; neighbours 6 Cl at 2.63 Å
Cl ×24 at 0.7387 0.0000 0.0000; neighbours 1 Sb at 2.63 Å, 1 In at 2.87 Å, 4 K at 3.89 Å
Volume 332.7 Å³ per formula unit, formation energy -1344 kJ/mol

---

### K2ScInCl6
Space group Fm-3m (No. 225), 40 atoms in the conventional cell
Cell: a = 10.839 Å
K ×8 at 0.7500 0.2500 0.7500; neighbours 12 Cl at 3.84 Å
Sc ×4 at 0.0000 0.5000 0.0000; neighbours 6 Cl at 2.47 Å
In ×4 at 0.5000 0.0000 0.5000; neighbours 6 Cl at 2.95 Å
Cl ×24 at 0.7274 0.0000 0.0000; neighbours 1 Sc at 2.47 Å, 1 In at 2.95 Å, 4 K at 3.84 Å
Volume 318.4 Å³ per formula unit, formation energy -1947 kJ/mol

---

### K6InTe4Cl
Space group P6_3mc (No. 186), 24 atoms in the conventional cell
Cell: a = 11.226 Å, c = 7.949 Å
K ×6 at 0.8758 0.7517 0.0147; neighbours 2 Cl at 3.09–3.17 Å, 4 Te at 3.44–4.08 Å, 4 K at 4.17–4.35 Å
K ×6 at 0.4790 0.5210 0.8206; neighbours 6 Te at 3.52–4.10 Å, 2 In at 3.76–4.18 Å, 8 K at 4.06–4.91 Å
In ×2 at 0.3333 0.6667 0.2071; neighbours 4 Te at 2.76 Å, 6 K at 3.76–4.18 Å
Te ×6 at 0.1982 0.8018 0.0996; neighbours 1 In at 2.76 Å, 7 K at 3.44–3.70 Å
Te ×2 at 0.3333 0.6667 0.5564; neighbours 1 In at 2.78 Å, 9 K at 3.53–4.10 Å
Cl ×2 at 0.0000 0.0000 0.7723; neighbours 6 K at 3.09–3.17 Å
Volume 433.8 Å³ per formula unit, formation energy -1513 kJ/mol

---

### LaIn2Cl5
Space group Pnma (No. 62), 32 atoms in the conventional cell
Cell: a = 12.634 Å, b = 8.901 Å, c = 8.015 Å
La ×4 at 0.9935 0.2500 0.9230; neighbours 7 Cl at 2.79–2.89 Å
In ×8 at 0.6701 0.5083 0.9459; neighbours 8 Cl at 3.14–3.41 Å
Cl ×4 at 0.8104 0.2500 0.1170; neighbours 1 La at 2.79 Å, 4 In at 3.21–3.41 Å
Cl ×8 at 0.9249 0.5448 0.8291; neighbours 2 La at 2.86–2.89 Å, 2 In at 3.33–3.37 Å
Cl ×4 at 0.9953 0.2500 0.5700; neighbours 1 La at 2.83 Å, 4 In at 3.16–3.19 Å
Cl ×4 at 0.7113 0.2500 0.6613; neighbours 1 La at 2.83 Å, 4 In at 3.14–3.28 Å
Volume 225.3 Å³ per formula unit, formation energy -1436 kJ/mol

---

### Na2LiInCl6
Space group Fm-3m (No. 225), 40 atoms in the conventional cell
Cell: a = 9.880 Å
Na ×8 at 0.7500 0.2500 0.2500; neighbours 12 Cl at 3.49 Å
Li ×4 at 0.5000 0.0000 0.0000; neighbours 6 Cl at 2.47 Å
In ×4 at 0.5000 0.5000 0.0000; neighbours 6 Cl at 2.47 Å
Cl ×24 at 0.2503 0.0000 0.0000; neighbours 1 Li at 2.47 Å, 1 In at 2.47 Å, 4 Na at 3.49 Å
Volume 241.1 Å³ per formula unit, formation energy -1645 kJ/mol